## Mixtures of solids and their lowest-energy products at 0 K (computed)

BBr3 + FeBr3: no products of lower energy found

Li2Se + PdSe: no products of lower energy found

Bi2Se3 + ReSe2: no products of lower energy found

AlBr3 + TcBr4: no products of lower energy found

ErN + ScN: no products of lower energy found

3 PtTe + 6 Sm2Te3 → Pt2Te3 + PtTe2 + 4 Sm3Te4
Formation energies (kcal/mol): PtTe -14.2; Sm2Te3 -193.9; Pt2Te3 -42.1; PtTe2 -27.2; Sm3Te4 -285.4.
ΔE = 1×(-42.1) + 1×(-27.2) + 4×(-285.4) − 3×(-14.2) − 6×(-193.9) ≈ -5 ± 20 kcal/mol

TlF3 + Ir: no products of lower energy found

13 Be3N2 + 14 Ca → CaBe13 + 13 CaBe2N2
Formation energies (kcal/mol): Be3N2 -143.6; Ca 0.0; CaBe13 -29.3; CaBe2N2 -143.7.
ΔE = 1×(-29.3) + 13×(-143.7) − 13×(-143.6) − 14×(0.0) ≈ -31 ± 80 kcal/mol

* * *

## Crystal structures of Mn3B7BrO13 (±4 kcal/mol)

A) Pca2_1, 230.3 Å³ per formula unit, energy above the lowest 0.0 kcal/mol
   Mn: 4 O at 2.07–2.15 Å, 1 to 2 Br at 2.74–3.36 Å
   B: 3 to 4 O at 1.37–1.56 Å
   Br: 5 Mn at 2.74–3.36 Å
   O: 2 to 3 B at 1.37–1.56 Å, 0 to 1 Mn at 2.07–2.15 Å
B) F-43c, 227.9 Å³ per formula unit, energy above the lowest 4.0 kcal/mol
   Mn: 4 O at 2.10 Å, 2 Br at 3.05 Å
   B: 4 O at 1.43–1.68 Å
   Br: 6 Mn at 3.05 Å
   O: 2 to 4 B at 1.43–1.68 Å, 0 to 1 Mn at 2.10 Å

* * *

## Crystal structures of K3H12B12Br (±18 kJ/mol)

1) P1, 378.8 Å³ per formula unit, energy above the lowest 1510.8 kJ/mol
   K: 1 to 2 H at 2.50–2.92 Å, 5 to 9 B at 3.01–3.57 Å, 1 Br at 3.31–4.16 Å
   B: 4 to 6 B at 1.54–2.02 Å, 0 to 3 K at 3.01–3.57 Å, 0 to 1 H at 1.19–1.20 Å, 0 to 1 Br at 2.02 Å
   H: 0 to 1 B at 1.19–1.20 Å, 0 to 1 K at 2.50–2.92 Å
   Br: 1 B at 2.02 Å, 3 K at 3.31–4.16 Å

2) R-3m, 307.3 Å³ per formula unit, energy above the lowest 0.0 kJ/mol
   K: 8 H at 2.83–2.91 Å, 2 Br at 3.38 Å, 6 B at 3.41–3.54 Å
   B: 1 H at 1.19 Å, 5 B at 1.77 Å, 1 to 2 K at 3.41–3.54 Å
   H: 1 B at 1.19 Å, 2 K at 2.83–2.91 Å
   Br: 6 K at 3.38 Å

3) P1, 337.0 Å³ per formula unit, energy above the lowest 1121.9 kJ/mol
   K: 2 to 6 H at 2.69–2.91 Å, 6 to 7 B at 3.14–3.58 Å, 1 to 2 Br at 3.17–3.36 Å
   B: 5 to 6 B at 1.63–1.83 Å, 1 to 3 K at 3.14–3.58 Å, 0 to 1 H at 1.19 Å
   H: 0 to 1 B at 1.19 Å, 0 to 2 K at 2.69–2.91 Å
   Br: 5 K at 3.17–3.36 Å

* * *

## Crystal structures of Zn3B7BrO13 (±16 kJ/mol)

a) Pca2_1, 219.1 Å³ per formula unit, energy above the lowest 0.0 kJ/mol
   Zn: 4 O at 2.00–2.09 Å, 1 Br at 2.60–2.63 Å
   B: 3 to 4 O at 1.37–1.55 Å
   Br: 3 Zn at 2.60–2.63 Å
   O: 2 to 3 B at 1.37–1.55 Å, 0 to 1 Zn at 2.00–2.09 Å

b) Pca2_1, 325.1 Å³ per formula unit, energy above the lowest 1617.5 kJ/mol
   Zn: 2 to 4 O at 1.85–2.22 Å, 0 to 1 Br at 2.49 Å
   B: 1 to 3 O at 1.31–1.43 Å, 0 to 1 B at 1.73 Å, 0 to 1 Br at 2.09 Å
   Br: 1 B at 2.09 Å, 1 Zn at 2.49 Å
   O: 0 to 1 O at 1.21 Å, 0 to 2 B at 1.31–1.43 Å, 0 to 2 Zn at 1.85–2.22 Å